Relaxed crystal structures (computed, from a machine-learned potential, ±0.05 eV per atom)

Yb4Ni
Space group P-1 (No. 2), 10 atoms in the conventional cell
Cell: a = 7.029 Å, b = 7.150 Å, c = 7.305 Å, α = 66.26 °, β = 87.52 °, γ = 71.74 °
Yb ×2 at 0.1706 0.5521 0.1567; neighbours 2 Ni at 2.79–2.86 Å, 11 Yb at 3.60–4.20 Å
Yb ×2 at 0.3120 0.5365 0.6786; neighbours 2 Ni at 2.80–3.02 Å, 11 Yb at 3.51–3.99 Å
Yb ×2 at 0.7934 0.9311 0.3707; neighbours 1 Ni at 2.84 Å, 12 Yb at 3.51–4.45 Å
Yb ×2 at 0.2945 0.0100 0.1415; neighbours 2 Ni at 2.91–3.05 Å, 11 Yb at 3.48–3.99 Å
Ni ×2 at 0.4706 0.6996 0.9426; neighbours 1 Ni at 2.53 Å, 7 Yb at 2.79–3.05 Å
Volume 158.8 Å³ per formula unit, formation energy -0.21 eV per formula unit

---

Yb3Ni
Space group Pnma (No. 62), 16 atoms in the conventional cell
Cell: a = 7.440 Å, b = 9.378 Å, c = 6.358 Å
Yb ×8 at 0.1734 0.5650 0.3378; neighbours 3 Ni at 2.89–3.27 Å, 11 Yb at 3.47–3.88 Å
Yb ×4 at 0.0387 0.7500 0.8587; neighbours 2 Ni at 2.80–2.86 Å, 12 Yb at 3.57–3.97 Å
Ni ×4 at 0.3784 0.7500 0.0495; neighbours 8 Yb at 2.80–3.27 Å
Volume 110.9 Å³ per formula unit, formation energy -0.37 eV per formula unit

---

NiZn
Space group Pm-3m (No. 221), 2 atoms in the conventional cell
Cell: a = 2.871 Å
Zn ×1 at 0.5000 0.5000 0.5000; neighbours 8 Ni at 2.49 Å, 6 Zn at 2.87 Å
Ni ×1 at 0.0000 0.0000 0.0000; neighbours 8 Zn at 2.49 Å, 6 Ni at 2.87 Å
Volume 23.7 Å³ per formula unit, formation energy -0.56 eV per formula unit
Same arrangement of atoms: PdIn, YbRu, MgZr, ScRh


Relaxed crystal structures (±5 kJ/mol per atom)

### Ni3Zn
Space group Pm-3m (No. 221), 4 atoms in the conventional cell
Cell: a = 3.552 Å
Zn ×1 at 0.0000 0.0000 0.0000
Ni ×3 at 0.0000 0.5000 0.5000
Volume 44.8 Å³ per formula unit, formation energy -48 kJ/mol
Same arrangement of atoms: MgY3, Ni3Al, Mg3Hg, Ba3La

### NiZn3
Space group I4/mmm (No. 139), 8 atoms in the conventional cell
Cell: a = 3.644 Å, c = 7.781 Å
Zn ×4 at 0.5000 0.0000 0.7500
Zn ×2 at 0.0000 0.0000 0.5000
Ni ×2 at 0.0000 0.0000 0.0000
Volume 51.7 Å³ per formula unit, formation energy -71 kJ/mol
Same arrangement of atoms: Ba3Sr, Ir3Ni, K3Ce, Pm3Ho

### NiZn
Space group P4/mmm (No. 123), 2 atoms in the conventional cell
Cell: a = 2.753 Å, c = 3.123 Å
Zn ×1 at 0.0000 0.0000 0.5000
Ni ×1 at 0.5000 0.5000 0.0000
Volume 23.7 Å³ per formula unit, formation energy -55 kJ/mol
Same arrangement of atoms: PtZn